# Mixtures of solids and their lowest-energy products at 0 K (computed)

LiBr + TcBr4: no products of lower energy found
PmN + Ca: no products of lower energy found
ScCl3 + Pa: no products of lower energy found
MgSe + MoSe2: no products of lower energy found
TcBr4 + YbBr3: no products of lower energy found
ZrTe2 + Lu2Te3: no products of lower energy found
Rh2Se3 + As2Se3 ⟶ 4 Se + 2 RhAsSe   -0.89 ± 0.4 eV
HoCl3 + Cu: no products of lower energy found